## Crystal structures (computed, ±5 kJ/mol per atom)

Ti2Rh
Space group I4/mmm (No. 139), 6 atoms in the conventional cell
Cell: a = 3.044 Å, c = 9.850 Å
Ti ×4 at 0.5000 0.5000 0.1612; neighbours 5 Rh at 2.67–3.34 Å, 9 Ti at 2.77–3.17 Å
Rh ×2 at 0.5000 0.5000 0.5000; neighbours 10 Ti at 2.67–3.34 Å, 4 Rh at 3.04 Å
Volume 45.6 Å³ per formula unit, formation energy −178 kJ/mol

---

TiRh
Space group Pm-3m (No. 221), 2 atoms in the conventional cell
Cell: a = 3.084 Å
Ti ×1 at 0.5000 0.5000 0.5000; neighbours 8 Rh at 2.67 Å, 6 Ti at 3.08 Å
Rh ×1 at 0.0000 0.0000 0.0000; neighbours 8 Ti at 2.67 Å, 6 Rh at 3.08 Å
Volume 29.3 Å³ per formula unit, formation energy −140 kJ/mol

---

Ti3Rh5
Space group Pbam (No. 55), 16 atoms in the conventional cell
Cell: a = 5.352 Å, b = 10.405 Å, c = 4.083 Å
Ti ×2 at 0.0000 0.0000 0.0000; neighbours 10 Rh at 2.53–3.47 Å, 4 Ti at 3.11 Å
Ti ×4 at 0.3386 0.1433 0.5000; neighbours 10 Rh at 2.57–2.83 Å, 5 Ti at 3.11–3.48 Å
Rh ×2 at 0.0000 0.5000 0.0000; neighbours 6 Ti at 2.67 Å, 8 Rh at 2.78–3.27 Å
Rh ×4 at 0.1012 0.2375 0.0000; neighbours 6 Ti at 2.53–3.47 Å, 8 Rh at 2.69–3.27 Å
Rh ×4 at 0.3144 0.3924 0.5000; neighbours 6 Ti at 2.53–2.83 Å, 7 Rh at 2.84–2.99 Å
Volume 113.7 Å³ per formula unit, formation energy −597 kJ/mol

* * *

## Crystal structures (±0.05 eV per atom)

### Ti2RhZn
Space group P4/mmm (No. 123), 4 atoms in the conventional cell
Cell: a = 4.322 Å, c = 3.220 Å
Ti ×2 at 0.0000 0.5000 0.5000; neighbours 4 Rh at 2.69 Å, 4 Zn at 2.69 Å, 6 Ti at 3.06–3.22 Å
Zn ×1 at 0.0000 0.0000 0.0000; neighbours 8 Ti at 2.69 Å, 4 Rh at 3.06 Å
Rh ×1 at 0.5000 0.5000 0.0000; neighbours 8 Ti at 2.69 Å, 4 Zn at 3.06 Å, 2 Rh at 3.22 Å
Volume 60.1 Å³ per formula unit, formation energy -1.77 eV per formula unit
Same arrangement of atoms: Pd2InGa

---

### TiRh2Zn
Space group Fm-3m (No. 225), 16 atoms in the conventional cell
Cell: a = 6.036 Å
Ti ×4 at 0.5000 0.0000 0.0000; neighbours 8 Rh at 2.61 Å, 6 Zn at 3.02 Å
Zn ×4 at 0.5000 0.5000 0.0000; neighbours 8 Rh at 2.61 Å, 6 Ti at 3.02 Å
Rh ×8 at 0.7500 0.7500 0.2500; neighbours 4 Ti at 2.61 Å, 4 Zn at 2.61 Å, 6 Rh at 3.02 Å
Volume 55.0 Å³ per formula unit, formation energy -3.27 eV per formula unit
Same arrangement of atoms: TiTa2W, LiZrRh2, MgNbRu2, VRu2Al

---

### ZrTiRh
Space group Amm2 (No. 38), 24 atoms in the conventional cell
Cell: a = 8.448 Å, b = 5.460 Å, c = 9.043 Å
Zr ×4 at 0.3170 0.5000 0.8288; neighbours 7 Rh at 2.93–3.19 Å, 5 Ti at 3.07–3.14 Å, 4 Zr at 3.09–3.27 Å
Zr ×4 at 0.2031 0.5000 0.1609; neighbours 5 Rh at 2.89–3.13 Å, 7 Ti at 3.04–3.22 Å, 4 Zr at 3.15–3.43 Å
Ti ×2 at 0.5000 0.5000 0.3501; neighbours 6 Rh at 2.55–2.66 Å, 6 Zr at 3.04–3.14 Å
Ti ×4 at 0.0000 0.2561 0.9077; neighbours 4 Ti at 2.58–2.80 Å, 2 Rh at 2.60 Å, 6 Zr at 3.07–3.16 Å
Ti ×2 at 0.0000 0.5000 0.6632; neighbours 2 Rh at 2.54 Å, 4 Ti at 2.58–2.70 Å, 6 Zr at 3.07–3.22 Å
Rh ×4 at 0.2419 0.5000 0.4955; neighbours 4 Ti at 2.54–2.60 Å, 2 Rh at 2.75 Å, 6 Zr at 3.04–3.18 Å
Rh ×4 at 0.5000 0.7451 0.1002; neighbours 2 Ti at 2.63–2.66 Å, 4 Rh at 2.68–2.78 Å, 6 Zr at 2.89–3.19 Å
Volume 52.1 Å³ per formula unit, formation energy -1.54 eV per formula unit

---

### TmRh2Tl
Space group Fm-3m (No. 225), 16 atoms in the conventional cell
Cell: a = 6.553 Å
Tm ×4 at 0.0000 0.0000 0.5000; neighbours 8 Rh at 2.84 Å, 6 Tl at 3.28 Å, 12 Tm at 4.63 Å
Tl ×4 at 0.5000 0.0000 0.5000; neighbours 8 Rh at 2.84 Å, 6 Tm at 3.28 Å
Rh ×8 at 0.2500 0.2500 0.7500; neighbours 4 Tm at 2.84 Å, 4 Tl at 2.84 Å, 6 Rh at 3.28 Å
Volume 70.3 Å³ per formula unit, formation energy -2.62 eV per formula unit
Same arrangement of atoms: GdErRh2, LuPd2Cd, YbPd2Zn, PaRu2Sn

---

### YRh2Tl
Space group Fm-3m (No. 225), 16 atoms in the conventional cell
Cell: a = 6.595 Å
Y ×4 at 0.0000 0.0000 0.5000; neighbours 8 Rh at 2.86 Å, 6 Tl at 3.30 Å, 12 Y at 4.66 Å
Tl ×4 at 0.5000 0.0000 0.5000; neighbours 8 Rh at 2.86 Å, 6 Y at 3.30 Å
Rh ×8 at 0.7500 0.2500 0.7500; neighbours 4 Y at 2.86 Å, 4 Tl at 2.86 Å, 6 Rh at 3.30 Å
Volume 71.7 Å³ per formula unit, formation energy -2.48 eV per formula unit
Same arrangement of atoms: HoNbOs2, YbRh2Zn, ScCo2Ge, ThHfTc2

---

### Tm4Rh
Space group I4/m (No. 87), 10 atoms in the conventional cell
Cell: a = 8.553 Å, c = 3.478 Å
Tm ×8 at 0.9243 0.7397 0.5000; neighbours 2 Rh at 2.90 Å, 12 Tm at 3.28–4.64 Å
Rh ×2 at 0.0000 0.0000 0.0000; neighbours 8 Tm at 2.90 Å, 2 Rh at 3.48 Å
Volume 127.2 Å³ per formula unit, formation energy -1.81 eV per formula unit